## Relaxed crystal structures (computed, ±5 kJ/mol per atom)

### Mg3Ga3N5
Space group P-1 (No. 2), 22 atoms in the conventional cell
Cell: a = 5.633 Å, b = 6.654 Å, c = 8.165 Å, α = 108.35 °, β = 105.06 °, γ = 94.86 °
Mg ×2 at 0.8489 0.4222 0.6090; neighbours 4 N at 2.08–2.19 Å
Mg ×2 at 0.7172 0.8848 0.9452; neighbours 5 N at 2.13–2.35 Å
Mg ×2 at 0.5916 0.5198 0.2419; neighbours 3 N at 2.03–2.05 Å
Ga ×2 at 0.8730 0.3108 0.9675; neighbours 4 N at 1.93–2.03 Å
Ga ×2 at 0.6956 0.9239 0.5765; neighbours 4 N at 1.92–1.96 Å
Ga ×2 at 0.1425 0.8539 0.7041; neighbours 4 N at 1.88–2.05 Å
N ×2 at 0.9354 0.0404 0.8205; neighbours 3 Ga at 1.94–1.97 Å, 2 Mg at 2.17–2.24 Å
N ×2 at 0.8381 0.6658 0.4931; neighbours 2 Ga at 1.96–2.05 Å, 3 Mg at 2.03–2.19 Å
N ×2 at 0.7871 0.5282 0.8596; neighbours 2 Ga at 1.95–2.03 Å, 3 Mg at 2.03–2.35 Å
N ×2 at 0.3490 0.8856 0.5624; neighbours 3 Ga at 1.88–1.94 Å, 1 Mg at 2.10 Å
N ×2 at 0.3321 0.7690 0.8983; neighbours 2 Ga at 1.93 Å, 3 Mg at 2.05–2.34 Å
Volume 137.9 Å³ per formula unit, formation energy -627 kJ/mol

### BaCaI4
Space group P2_1/m (No. 11), 12 atoms in the conventional cell
Cell: a = 7.342 Å, b = 9.652 Å, c = 7.761 Å, β = 90.25 °
Ba ×2 at 0.5135 0.7500 0.5057; neighbours 6 I at 3.37–3.43 Å
Ca ×2 at 0.0000 0.0000 0.0000; neighbours 6 I at 3.11–3.16 Å
I ×4 at 0.2272 0.9904 0.3385; neighbours 1 Ca at 3.11 Å, 2 Ba at 3.37–3.39 Å
I ×2 at 0.7676 0.2500 0.1424; neighbours 2 Ca at 3.16 Å, 1 Ba at 3.43 Å
I ×2 at 0.2419 0.2500 0.8702; neighbours 2 Ca at 3.16 Å, 1 Ba at 3.43 Å
Volume 275.0 Å³ per formula unit, formation energy -1103 kJ/mol

### P4Se3
Space group Pnma (No. 62), 112 atoms in the conventional cell
Cell: a = 11.704 Å, b = 9.543 Å, c = 26.003 Å
P ×8 at 0.5090 0.3668 0.2498; neighbours 2 P at 2.23 Å, 1 Se at 2.24 Å
P ×4 at 0.7397 0.7500 0.3319; neighbours 3 Se at 2.25 Å
P ×4 at 0.3126 0.2500 0.8947; neighbours 2 P at 2.23 Å, 1 Se at 2.25 Å
P ×8 at 0.9633 0.1327 0.6350; neighbours 2 P at 2.23 Å, 1 Se at 2.25 Å
P ×4 at 0.9761 0.7500 0.4879; neighbours 3 Se at 2.25 Å
P ×8 at 0.4670 0.8671 0.3597; neighbours 2 P at 2.23 Å, 1 Se at 2.24 Å
P ×8 at 0.2661 0.1328 0.4112; neighbours 2 P at 2.23 Å, 1 Se at 2.24 Å
P ×4 at 0.5373 0.2500 0.7147; neighbours 2 P at 2.24 Å, 1 Se at 2.25 Å
P ×4 at 0.5533 0.2500 0.1783; neighbours 2 P at 2.23 Å, 1 Se at 2.25 Å
P ×4 at 0.4061 0.2500 0.3720; neighbours 2 P at 2.23 Å, 1 Se at 2.25 Å
P ×4 at 0.9571 0.2500 0.9966; neighbours 3 Se at 2.25 Å
P ×4 at 0.7399 0.7500 0.8067; neighbours 3 Se at 2.25 Å
Se ×8 at 0.3254 0.0702 0.2412; neighbours 2 P at 2.24 Å
Se ×8 at 0.3373 0.0698 0.4879; neighbours 2 P at 2.24 Å
Se ×8 at 0.3499 0.4294 0.6289; neighbours 2 P at 2.24 Å
Se ×4 at 0.6071 0.7500 0.8693; neighbours 2 P at 2.25 Å
Se ×4 at 0.8313 0.2500 0.5193; neighbours 2 P at 2.25 Å
Se ×8 at 0.5633 0.4303 0.9350; neighbours 2 P at 2.25 Å
Se ×4 at 0.8563 0.2500 0.7566; neighbours 2 P at 2.25 Å
Se ×4 at 0.0526 0.2500 0.0719; neighbours 2 P at 2.25 Å
Volume 181.5 Å³ per formula unit, formation energy -35 kJ/mol

### Pr2Si3
Space group Imm2 (No. 44), 10 atoms in the conventional cell
Cell: a = 3.952 Å, b = 4.171 Å, c = 14.031 Å
Pr ×2 at 0.5000 0.5000 0.8739; neighbours 8 Si at 3.02–3.18 Å, 8 Pr at 3.95–4.17 Å
Pr ×2 at 0.0000 0.5000 0.6244; neighbours 10 Si at 3.08–3.21 Å, 8 Pr at 3.95–4.17 Å
Si ×2 at 0.5000 0.0000 0.5370; neighbours 1 Si at 2.33 Å, 6 Pr at 3.02–3.12 Å
Si ×2 at 0.0000 0.0000 0.7978; neighbours 2 Si at 2.38 Å, 6 Pr at 3.06–3.21 Å
Si ×2 at 0.5000 0.0000 0.7028; neighbours 3 Si at 2.33–2.38 Å, 6 Pr at 3.08–3.18 Å
Volume 115.6 Å³ per formula unit, formation energy -328 kJ/mol